Crystal structure (computed, ±0.03 eV per atom)

### BaPbF6
Space group R-3m (No. 166), 24 atoms in the conventional cell
Cell: a = 7.539 Å, c = 7.520 Å
Ba ×3 at 0.0000 0.0000 0.5000; neighbours 12 F at 2.77–2.93 Å
Pb ×3 at 0.3333 0.6667 0.6667; neighbours 6 F at 2.04 Å
F ×18 at 0.2123 0.4246 0.4942; neighbours 1 Pb at 2.04 Å, 2 Ba at 2.77–2.93 Å
Volume 123.4 Å³ per formula unit, formation energy -22.81 eV per formula unit
Same arrangement of atoms: KAuF6, RbRuF6, CsRuF6, LaAlH6